Relaxed crystal structures (calculated, from a machine-learned potential, ±0.03 eV/atom)

### Li5BiO4
Space group P4_2/nmc (No. 137), 80 atoms in the conventional cell, origin choice 2
Cell: a = 13.314 Å, c = 4.806 Å
Li ×8 at 0.0108 0.9892 0.7500
Li ×16 at 0.3603 0.1037 0.3405
Li ×8 at 0.6197 0.1197 0.7500
Li ×4 at 0.2500 0.2500 0.8859
Li ×2 at 0.7500 0.2500 0.2500
Li ×2 at 0.7500 0.2500 0.7500
Bi ×8 at 0.7500 0.0269 0.1778
O ×16 at 0.1101 0.0158 0.0394
O ×8 at 0.2500 0.1273 0.6230
O ×8 at 0.7500 0.1291 0.5435
Volume 106.5 Å³ per formula unit, formation energy −1.806 eV/atom
Same arrangement of atoms: Li5LaO4, Li5SbS4

### MgCu6OF11
Space group P1 (No. 1), 19 atoms in the conventional cell
Cell: a = 4.908 Å, b = 5.522 Å, c = 8.208 Å, α = 95.73 °, β = 90.50 °, γ = 91.18 °
Mg ×1 at 0.4675 0.9159 0.2925
Cu ×1 at 0.0238 0.0166 0.9765
Cu ×1 at 0.5127 0.5248 0.9904
Cu ×1 at 0.9974 0.4381 0.7292
Cu ×1 at 0.4865 0.1789 0.6521
Cu ×1 at 0.3331 0.6482 0.5938
Cu ×1 at 0.9695 0.3915 0.2962
O ×1 at 0.3638 0.4709 0.7739
F ×1 at 0.8095 0.7214 0.9088
F ×1 at 0.2213 0.9811 0.7380
F ×1 at 0.7860 0.2170 0.8680
F ×1 at 0.6081 0.8972 0.5173
F ×1 at 0.7438 0.3868 0.5509
F ×1 at 0.1784 0.6783 0.3801
F ×1 at 0.2467 0.1930 0.3843
F ×1 at 0.6775 0.5931 0.2115
F ×1 at 0.2834 0.8436 0.0850
F ×1 at 0.7658 0.1098 0.2133
F ×1 at 0.2196 0.3189 0.0646
Volume 221.3 Å³ per formula unit, formation energy −1.949 eV/atom


Reactions of HfO2 with oxides of the alkali metals (±0.1 eV)

| element | reaction | energy per formula unit of product (eV) |
| --- | --- | --- |
| Li | Li2O + HfO2 = Li2HfO3 | -0.63 |
| K | K2O + HfO2 = K2HfO3 | -1.45 |
| Cs | Cs2O + HfO2 = Cs2HfO3 | -1.45 |


Reactions of Lu2O3 with oxides of the lanthanides (±0.08 eV)

{"element": "La", "reaction": "La2O3 + Lu2O3 ⟶ 2 LaLuO3", "reaction energy per formula unit formed (eV)": "-0.06"}
{"element": "Ce", "reaction": "Ce2O3 + Lu2O3 ⟶ 2 CeLuO3", "reaction energy per formula unit formed (eV)": "0.02"}
{"element": "Pr", "reaction": "Pr2O3 + Lu2O3 ⟶ 2 PrLuO3", "reaction energy per formula unit formed (eV)": "0.07"}
{"element": "Nd", "reaction": "Nd2O3 + Lu2O3 ⟶ 2 NdLuO3", "reaction energy per formula unit formed (eV)": "0.11"}
{"element": "Sm", "reaction": "Sm2O3 + Lu2O3 ⟶ 2 SmLuO3", "reaction energy per formula unit formed (eV)": "0.19"}